Lowest-energy products of mixtures of solids, 0 K (calculated, machine-learned potential)

Ga2Se3 + MgSe: no products of lower energy found
CrBr3 + MgBr2: no products of lower energy found
Sm2Se3 + Pr ⟶ PrSe + 2 SmSe   -238 ± 20 kJ/mol
2 LaF3 + 3 Eu ⟶ 2 La + 3 EuF2   -167 ± 20 kJ/mol

Ga2Se3 + GeSe2: no products of lower energy found
2 Yb2Se3 + 3 Pr -> Yb + 3 YbPrSe2   -707 ± 50 kJ/mol
Al2Se3 + ZnSe -> ZnAl2Se4   -23 ± 20 kJ/mol
DyN + YN: no products of lower energy found
Ho2Te3 + 27 Zn -> 2 HoZn12 + 3 ZnTe   -21 ± 120 kJ/mol
WBr6 + 3 Cd -> W + 3 CdBr2   -619 ± 19 kJ/mol
3 ZrCl4 + 4 Sm -> 4 SmCl2 + 2 ZrCl + ZrCl2   -1379 ± 40 kJ/mol
CrBr3 + CaBr2: no products of lower energy found
HoI3 + RbI: no products of lower energy found
CaSe + ThSe2: no products of lower energy found

Reaction energies between solids at 0 K

Ga2Se3 + 2 ScI3 → 2 GaI3 + Sc2Se3   -39 ± 40 kJ/mol
3 AgF + YCl3 → 3 AgCl + YF3   -486 ± 7 kJ/mol
3 Na2S + La2Se3 → 3 Na2Se + La2S3   -77 ± 40 kJ/mol
3 Rb2Te + 2 NdI3 → 6 RbI + Nd2Te3   -626 ± 50 kJ/mol

Lowest-energy products of mixtures of solids, 0 K

Ga2Se3 + 3 Zn → 2 Ga + 3 ZnSe   -42 ± 7 kcal/mol
HgBr2 + Fe → Hg + FeBr2   -17 ± 1.8 kcal/mol
Li2S + Rh: no products of lower energy found
3 CF4 + 4 Er → 3 C + 4 ErF3   -941 ± 9 kcal/mol